Relaxed crystal structures (computed, ±0.03 eV/atom)

Li17Ag12F29
Space group F-43m (No. 216), 232 atoms in the conventional cell
Cell: a = 15.004 Å
Li ×16 at 0.8584 0.1416 0.8584; neighbours 3 F at 1.75 Å
Li ×16 at 0.8252 0.1748 0.6748; neighbours 4 F at 1.81–1.95 Å
Li ×16 at 0.6368 0.3632 0.3632; neighbours 4 F at 1.77–1.81 Å
Li ×4 at 0.5000 0.0000 0.0000; neighbours 4 F at 1.78 Å
Li ×16 at 0.3534 0.1466 0.6466; neighbours 3 F at 1.73 Å
Ag ×24 at 0.5000 0.2990 0.5000; neighbours 6 F at 2.43–2.46 Å
Ag ×24 at 0.2500 0.0031 0.7500; neighbours 4 F at 2.65 Å
F ×4 at 0.7500 0.2500 0.7500; neighbours 4 Li at 1.95 Å
F ×48 at 0.6091 0.2490 0.3909; neighbours 2 Li at 1.73–1.81 Å, 3 Ag at 2.43–2.65 Å
F ×48 at 0.6087 0.2487 0.6087; neighbours 2 Li at 1.75–1.81 Å, 1 Ag at 2.43 Å
F ×16 at 0.5686 0.4314 0.4314; neighbours 2 Li at 1.77 Å, 3 Ag at 2.46 Å
Volume 844.4 Å³ per formula unit, formation energy -2.209 eV/atom

ErTaO3
Space group Pm-3m (No. 221), 5 atoms in the conventional cell
Cell: a = 3.991 Å
Er ×1 at 0.0000 0.0000 0.0000; neighbours 12 O at 2.82 Å
Ta ×1 at 0.5000 0.5000 0.5000; neighbours 6 O at 2.00 Å
O ×3 at 0.5000 0.5000 0.0000; neighbours 2 Ta at 2.00 Å, 4 Er at 2.82 Å
Volume 63.6 Å³ per formula unit, formation energy -2.732 eV/atom
Same arrangement of atoms: BaPbO3, MgAlO3, SrHoO3, PuGaO3